## Crystal structures (computed, machine-learned potential, ±0.07 eV per atom)

U2Zn17
Space group P1 (No. 1), 19 atoms in the conventional cell
Cell: a = 5.824 Å, b = 6.980 Å, c = 8.601 Å, α = 93.14 °, β = 90.05 °, γ = 114.60 °
U ×1 at 0.2949 0.5888 0.1264
U ×1 at 0.7057 0.4114 0.8761
Zn ×1 at 0.7414 0.4813 0.2451
Zn ×1 at 0.2725 0.5450 0.7594
Zn ×1 at 0.4765 0.4812 0.5043
Zn ×1 at 0.0016 0.4788 0.5056
Zn ×1 at 0.5794 0.1605 0.4022
Zn ×1 at 0.6584 0.8707 0.8807
Zn ×1 at 0.3439 0.1357 0.1268
Zn ×1 at 0.1656 0.8321 0.3827
Zn ×1 at 0.7959 0.1068 0.6432
Zn ×1 at 0.3087 0.1093 0.6428
Zn ×1 at 0.6693 0.8336 0.3815
Zn ×1 at 0.1025 0.2057 0.8953
Zn ×1 at 0.7930 0.1357 0.1274
Zn ×1 at 0.0909 0.1803 0.3661
Zn ×1 at 0.9053 0.8086 0.1104
Zn ×1 at 0.2130 0.8715 0.8800
Zn ×1 at 0.8814 0.7629 0.6440
Volume 317.3 Å³ per formula unit, formation energy -0.17 eV per formula unit

Na2Li4Mn2C4SO16
Space group Fddd (No. 70), 232 atoms in the conventional cell, origin choice 2
Cell: a = 13.059 Å, b = 13.748 Å, c = 13.931 Å
Na ×16 at 0.8750 0.1549 0.3750
Li ×32 at 0.1603 0.7620 0.4177
Mn ×16 at 0.7500 0.7500 0.5000
C ×32 at 0.0195 0.2206 0.5295
S ×8 at 0.1250 0.6250 0.6250
O ×32 at 0.1592 0.2268 0.7829
O ×32 at 0.9499 0.1545 0.5215
O ×32 at 0.4864 0.0304 0.8496
O ×32 at 0.0599 0.6879 0.6860
Volume 312.6 Å³ per formula unit, formation energy -57.05 eV per formula unit

GaSn3
Space group I4/mmm (No. 139), 8 atoms in the conventional cell
Cell: a = 4.566 Å, c = 9.438 Å
Ga ×2 at 0.5000 0.5000 0.5000
Sn ×4 at 0.5000 0.0000 0.7500
Sn ×2 at 0.5000 0.5000 0.0000
Volume 98.4 Å³ per formula unit, formation energy 0.35 eV per formula unit